Relaxed crystal structures (computed, ±0.07 eV/atom)

### MnNi2Zn
Space group Fm-3m (No. 225), 16 atoms in the conventional cell
Cell: a = 5.783 Å
Mn ×4 at 0.5000 0.5000 0.0000
Zn ×4 at 0.5000 0.0000 0.0000
Ni ×8 at 0.7500 0.7500 0.7500
Volume 48.3 Å³ per formula unit, formation energy -0.242 eV/atom

---

### NpMn2
Space group Fd-3m (No. 227), 24 atoms in the conventional cell, origin choice 2
Cell: a = 7.275 Å
Np ×8 at 0.8750 0.3750 0.8750
Mn ×16 at 0.5000 0.5000 0.0000
Volume 48.1 Å³ per formula unit, formation energy 0.036 eV/atom


### NpMn3
Space group Pm-3m (No. 221), 4 atoms in the conventional cell
Cell: a = 3.978 Å
Np ×1 at 0.5000 0.5000 0.5000; neighbours 12 Mn at 2.81 Å, 6 Np at 3.98 Å
Mn ×3 at 0.5000 0.0000 0.0000; neighbours 4 Np at 2.81 Å, 8 Mn at 2.81 Å
Volume 63.0 Å³ per formula unit, formation energy 0.112 eV/atom
Same arrangement of atoms: HfRu3, TiAl3, Be3Tc, NdSn3

---

### NpMn2Si2
Space group I4/mmm (No. 139), 10 atoms in the conventional cell
Cell: a = 3.892 Å, c = 10.400 Å
Np ×2 at 0.5000 0.5000 0.5000; neighbours 8 Si at 3.00 Å, 8 Mn at 3.25 Å, 4 Np at 3.89 Å
Mn ×4 at 0.0000 0.5000 0.7500; neighbours 4 Si at 2.40 Å, 4 Mn at 2.75 Å, 4 Np at 3.25 Å
Si ×4 at 0.5000 0.5000 0.8845; neighbours 4 Mn at 2.40 Å, 1 Si at 2.40 Å, 4 Np at 3.00 Å
Volume 78.8 Å³ per formula unit, formation energy -0.511 eV/atom
Same arrangement of atoms: CeAg2Ge2, NdZn2Si2, ZrNi2P2, SrIr2Ge2

---

### Mn3O4
Space group I4_1/amd (No. 141), 28 atoms in the conventional cell, origin choice 2
Cell: a = 5.771 Å, c = 9.348 Å
Mn ×4 at 0.5000 0.2500 0.1250; neighbours 4 O at 2.03 Å
Mn ×8 at 0.7500 0.7500 0.2500; neighbours 6 O at 1.93–2.26 Å
O ×16 at 0.5000 0.5277 0.2590; neighbours 4 Mn at 1.93–2.26 Å
Volume 77.8 Å³ per formula unit, formation energy -2.098 eV/atom